## Crystal structures (computed, ±0.7 kcal/mol per atom)

K2NaMoF6
Space group Fm-3m (No. 225), 40 atoms in the conventional cell
Cell: a = 8.444 Å
K ×8; neighbours 12 F at 2.99 Å
Na ×4; neighbours 6 F at 2.19 Å
Mo ×4; neighbours 6 F at 2.03 Å
F ×24; neighbours 1 Mo at 2.03 Å, 1 Na at 2.19 Å, 4 K at 2.99 Å
Volume 150.5 Å³ per formula unit, formation energy -659 kcal/mol
Same arrangement of atoms: Sr2LuNbO6, Cs2AgBiI6, Sr2FeSnO6, Cs2AgBiF6

---

KNaMoO2F4
Space group P4/nmm (No. 129), 18 atoms in the conventional cell
Cell: a = 5.913 Å, c = 8.305 Å
K ×2; neighbours 8 F at 2.84 Å, 4 O at 2.96 Å
Na ×2; neighbours 2 O at 2.28–2.47 Å, 4 F at 2.29 Å
Mo ×2; neighbours 2 O at 1.75–1.81 Å, 4 F at 1.93 Å
O ×2; neighbours 1 Mo at 1.75 Å, 1 Na at 2.28 Å
O ×2; neighbours 1 Mo at 1.81 Å, 1 Na at 2.47 Å, 4 K at 2.96 Å
F ×8; neighbours 1 Mo at 1.93 Å, 1 Na at 2.29 Å, 2 K at 2.84 Å
Volume 145.2 Å³ per formula unit, formation energy -520 kcal/mol

---

K2NaMoO3F3
Space group P4_2nm (No. 102), 20 atoms in the conventional cell
Cell: a = 5.859 Å, c = 8.474 Å
K ×4; neighbours 6 O at 2.80–3.17 Å, 6 F at 2.90–3.03 Å
Na ×2; neighbours 3 F at 2.17–2.19 Å, 3 O at 2.37–2.39 Å
Mo ×2; neighbours 3 O at 1.74–1.80 Å, 3 F at 1.98–2.18 Å
O ×2; neighbours 1 Mo at 1.74 Å, 1 Na at 2.37 Å, 4 K at 2.94 Å
O ×4; neighbours 1 Mo at 1.80 Å, 1 Na at 2.39 Å, 4 K at 2.80–3.17 Å
F ×4; neighbours 1 Mo at 1.98 Å, 1 Na at 2.17 Å, 4 K at 2.90–3.03 Å
F ×2; neighbours 1 Mo at 2.18 Å, 1 Na at 2.19 Å, 4 K at 2.93 Å
Volume 145.5 Å³ per formula unit, formation energy -589 kcal/mol

---

K3Mo2O4F5
Space group Pnnm (No. 58), 56 atoms in the conventional cell
Cell: a = 9.295 Å, b = 14.459 Å, c = 6.013 Å
K ×4; neighbours 6 F at 2.76–2.82 Å, 5 O at 2.95–3.15 Å
K ×4; neighbours 7 F at 2.73–2.90 Å, 5 O at 2.74–3.36 Å
K ×4; neighbours 6 F at 2.65–3.02 Å, 5 O at 2.84–3.04 Å
Mo ×4; neighbours 3 O at 1.69–1.93 Å, 3 F at 2.02–2.16 Å, 1 Mo at 2.53 Å
Mo ×4; neighbours 3 O at 1.68–1.94 Å, 3 F at 2.04–2.16 Å, 1 Mo at 2.53 Å
O ×4; neighbours 1 Mo at 1.68 Å, 3 K at 2.74–3.02 Å
O ×4; neighbours 1 Mo at 1.69 Å, 4 K at 2.84–3.05 Å
O ×8; neighbours 2 Mo at 1.93 Å, 4 K at 2.92–3.36 Å
F ×8; neighbours 1 Mo at 2.04 Å, 4 K at 2.65–2.82 Å
F ×8; neighbours 1 Mo at 2.02 Å, 4 K at 2.65–2.90 Å
F ×4; neighbours 2 Mo at 2.16 Å, 3 K at 2.83–3.02 Å
Volume 202.0 Å³ per formula unit, formation energy -848 kcal/mol

---

K2MoO2F5
Space group C2/m (No. 12), 40 atoms in the conventional cell
Cell: a = 8.836 Å, b = 8.743 Å, c = 9.261 Å, β = 93.24 °
K ×4; neighbours 5 F at 2.55–2.67 Å, 3 O at 2.98–3.02 Å
K ×4; neighbours 12 F at 2.82–3.34 Å
Mo ×4; neighbours 1 O at 1.68 Å, 5 F at 1.96–2.04 Å
O ×4; neighbours 1 Mo at 1.68 Å, 1 K at 3.02 Å
O ×4; neighbours 1 O at 1.20 Å, 2 K at 2.98 Å
F ×4; neighbours 1 Mo at 1.96 Å, 3 K at 2.56–2.82 Å
F ×4; neighbours 1 Mo at 2.04 Å, 5 K at 2.61–3.34 Å
F ×4; neighbours 1 Mo at 1.96 Å, 3 K at 2.67–2.86 Å
F ×8; neighbours 1 Mo at 1.96 Å, 3 K at 2.55–2.86 Å
Volume 178.6 Å³ per formula unit, formation energy -583 kcal/mol

---

KTl2MoF6
Space group Fm-3m (No. 225), 40 atoms in the conventional cell
Cell: a = 8.990 Å
K ×4; neighbours 6 F at 2.46 Å
Tl ×8
Mo ×4; neighbours 6 F at 2.03 Å
F ×24; neighbours 1 Mo at 2.03 Å, 1 K at 2.46 Å
Volume 181.6 Å³ per formula unit, formation energy -528 kcal/mol
Same arrangement of atoms: Na2LiBiF6

---

KNS2O4F2
Space group P2_1/c (No. 14), 80 atoms in the conventional cell
Cell: a = 14.017 Å, b = 5.474 Å, c = 15.135 Å, β = 90.78 °
K ×4; neighbours 8 O at 2.65–3.36 Å, 1 F at 2.89 Å, 1 N at 3.17 Å
K ×4; neighbours 7 O at 2.65–2.99 Å, 1 F at 2.95 Å, 1 N at 2.97 Å
S ×4; neighbours 2 O at 1.42 Å, 1 F at 1.55 Å, 1 N at 1.57 Å
S ×4; neighbours 2 O at 1.42 Å, 1 N at 1.56 Å, 1 F at 1.57 Å
S ×4; neighbours 2 O at 1.42 Å, 1 F at 1.55 Å, 1 N at 1.56 Å
S ×4; neighbours 2 O at 1.42 Å, 1 N at 1.56 Å, 1 F at 1.57 Å
N ×4; neighbours 2 S at 1.56 Å, 1 K at 2.97 Å
N ×4; neighbours 2 S at 1.56 Å, 1 K at 3.17 Å
O ×4; neighbours 1 S at 1.42 Å, 1 K at 2.72 Å
O ×4; neighbours 1 S at 1.43 Å, 2 K at 2.73–2.82 Å
O ×4; neighbours 1 S at 1.43 Å, 2 K at 2.81–2.84 Å
O ×4; neighbours 1 S at 1.43 Å, 2 K at 2.79–2.85 Å
O ×4; neighbours 1 S at 1.42 Å, 2 K at 2.83–3.36 Å
O ×4; neighbours 1 S at 1.43 Å, 2 K at 2.80–2.99 Å
O ×4; neighbours 1 S at 1.42 Å, 2 K at 2.65–2.85 Å
O ×4; neighbours 1 S at 1.42 Å, 2 K at 2.65–2.98 Å
F ×4; neighbours 1 S at 1.55 Å
F ×4; neighbours 1 S at 1.57 Å, 1 K at 2.95 Å
F ×4; neighbours 1 S at 1.57 Å, 1 K at 2.89 Å
F ×4; neighbours 1 S at 1.55 Å
Volume 145.2 Å³ per formula unit, formation energy -348 kcal/mol

---

KNS2O4F2
Space group Pbca (No. 61), 160 atoms in the conventional cell
Cell: a = 11.893 Å, b = 14.359 Å, c = 13.743 Å
K ×8; neighbours 8 O at 2.65–3.09 Å, 1 F at 3.40 Å
K ×8; neighbours 5 O at 2.63–2.84 Å, 2 F at 2.75–3.32 Å, 2 N at 2.93–2.97 Å
S ×8; neighbours 2 O at 1.41 Å, 1 N at 1.57 Å, 1 F at 1.58 Å
S ×8; neighbours 2 O at 1.42 Å, 1 F at 1.56 Å, 1 N at 1.57 Å
S ×8; neighbours 2 O at 1.42 Å, 1 F at 1.55 Å, 1 N at 1.57 Å
S ×8; neighbours 2 O at 1.42 Å, 1 N at 1.56 Å, 1 F at 1.56 Å
N ×8; neighbours 2 S at 1.57 Å, 1 K at 2.93 Å
N ×8; neighbours 2 S at 1.56 Å, 1 K at 2.97 Å
O ×8; neighbours 1 S at 1.42 Å, 1 K at 2.63 Å
O ×8; neighbours 1 S at 1.43 Å, 3 K at 2.82–2.93 Å
O ×8; neighbours 1 S at 1.42 Å, 2 K at 2.68–2.83 Å
O ×8; neighbours 1 S at 1.42 Å, 1 K at 2.65 Å
O ×8; neighbours 1 S at 1.42 Å, 1 K at 2.69 Å
O ×8; neighbours 1 S at 1.43 Å, 2 K at 2.84–3.09 Å
O ×8; neighbours 1 S at 1.43 Å, 2 K at 2.78–2.83 Å
O ×8; neighbours 1 S at 1.41 Å, 1 K at 2.83 Å
F ×8; neighbours 1 S at 1.58 Å, 1 K at 2.75 Å
F ×8; neighbours 1 S at 1.55 Å
F ×8; neighbours 1 S at 1.56 Å, 1 K at 3.32 Å
F ×8; neighbours 1 S at 1.56 Å, 1 K at 3.40 Å
Volume 146.7 Å³ per formula unit, formation energy -349 kcal/mol